## Crystal structures (calculated, ±5 kJ/mol per atom)

In4N2Se3
Space group Pnma (No. 62), 36 atoms in the conventional cell
Cell: a = 6.423 Å, b = 11.712 Å, c = 10.732 Å
In ×4 at 0.7595 0.2500 0.9461; neighbours 2 N at 2.21 Å, 3 Se at 2.62–2.73 Å
In ×4 at 0.8743 0.2500 0.3783; neighbours 2 N at 2.11 Å, 2 Se at 2.51–2.57 Å
In ×8 at 0.6446 0.5270 0.1124; neighbours 2 N at 2.14 Å, 2 Se at 2.62 Å
Se ×4 at 0.9863 0.2500 0.1488; neighbours 3 In at 2.51–2.62 Å
Se ×8 at 0.5397 0.5665 0.3448; neighbours 3 In at 2.62–2.73 Å
N ×8 at 0.4656 0.6241 0.9813; neighbours 4 In at 2.11–2.21 Å
Volume 201.8 Å³ per formula unit, formation energy -218 kJ/mol

---

In12N2Se19
Space group P1 (No. 1), 33 atoms in the conventional cell
Cell: a = 9.795 Å, b = 9.809 Å, c = 9.885 Å, α = 88.04 °, β = 88.83 °, γ = 89.67 °
In ×1 at 0.3725 0.7938 0.2724; neighbours 5 Se at 2.54–3.55 Å
In ×1 at 0.2799 0.3490 0.8316; neighbours 5 Se at 2.50–3.65 Å
In ×1 at 0.8059 0.2471 0.3605; neighbours 4 Se at 2.51–2.74 Å
In ×1 at 0.6249 0.2211 0.7031; neighbours 4 Se at 2.51–2.72 Å
In ×1 at 0.7051 0.6346 0.1878; neighbours 5 Se at 2.48–3.56 Å
In ×1 at 0.2054 0.7312 0.6290; neighbours 4 Se at 2.49–2.67 Å
In ×1 at 0.9733 0.9129 0.3694; neighbours 4 Se at 2.51–2.66 Å
In ×1 at 0.3762 0.9579 0.8961; neighbours 4 Se at 2.55–2.62 Å
In ×1 at 0.9103 0.3676 0.9632; neighbours 5 Se at 2.51–3.60 Å
In ×1 at 0.0091 0.0528 0.7473; neighbours 4 Se at 2.59–2.61 Å
In ×1 at 0.6936 0.0239 0.0644; neighbours 5 Se at 2.59–2.89 Å
In ×1 at 0.0470 0.7528 0.0183; neighbours 4 Se at 2.58 Å
Se ×1 at 0.4065 0.0280 0.1394; neighbours 3 In at 2.55–2.89 Å
Se ×1 at 0.1486 0.3834 0.0497; neighbours 2 In at 2.51 Å
Se ×1 at 0.0477 0.1570 0.3818; neighbours 2 In at 2.51–2.53 Å
Se ×1 at 0.6332 0.9663 0.8191; neighbours 3 In at 2.59–2.72 Å
Se ×1 at 0.8289 0.6275 0.9512; neighbours 3 In at 2.58–2.67 Å
Se ×1 at 0.9537 0.8270 0.6277; neighbours 3 In at 2.61–2.66 Å
Se ×1 at 0.9803 0.0083 0.0061; neighbours 4 In at 2.59–3.60 Å
Se ×1 at 0.1114 0.7134 0.2695; neighbours 3 In at 2.58–2.68 Å
Se ×1 at 0.2656 0.1147 0.7114; neighbours 3 In at 2.60–2.63 Å
Se ×1 at 0.7095 0.2812 0.1152; neighbours 4 In at 2.58–3.56 Å
Se ×1 at 0.8885 0.2868 0.7158; neighbours 3 In at 2.59–2.67 Å
Se ×1 at 0.7235 0.8773 0.2876; neighbours 4 In at 2.61–3.55 Å
Se ×1 at 0.2730 0.7150 0.8844; neighbours 4 In at 2.59–3.65 Å
Se ×1 at 0.4074 0.8449 0.5190; neighbours 2 In at 2.49–2.54 Å
Se ×1 at 0.5261 0.4142 0.8351; neighbours 2 In at 2.50 Å
Se ×1 at 0.8390 0.5199 0.4018; neighbours 1 N at 1.81 Å, 2 In at 2.72–2.74 Å
Se ×1 at 0.5823 0.1669 0.4617; neighbours 2 In at 2.51 Å
Se ×1 at 0.4605 0.5752 0.1708; neighbours 2 In at 2.48–2.54 Å
Se ×1 at 0.1769 0.4648 0.5897; neighbours 1 N at 1.81 Å, 2 In at 2.67–2.82 Å
N ×1 at 0.6919 0.5260 0.5145; neighbours 1 Se at 1.81 Å
N ×1 at 0.3424 0.4574 0.5053; neighbours 1 Se at 1.81 Å
Volume 948.9 Å³ per formula unit, formation energy -1038 kJ/mol

---

In3Si6N11
Space group Pc (No. 7), 40 atoms in the conventional cell
Cell: a = 4.855 Å, b = 9.487 Å, c = 9.999 Å, β = 91.23 °
In ×2 at 0.9999 0.4163 0.7855; neighbours 6 N at 2.12–2.80 Å
In ×2 at 0.1068 0.0745 0.1961; neighbours 5 N at 2.11–2.48 Å
In ×2 at 0.0102 0.2788 0.4699; neighbours 6 N at 2.22–2.49 Å
Si ×2 at 0.4592 0.3500 0.2917; neighbours 4 N at 1.72 Å
Si ×2 at 0.4697 0.1794 0.7134; neighbours 4 N at 1.73–1.79 Å
Si ×2 at 0.4476 0.4759 0.5584; neighbours 4 N at 1.70–1.77 Å
Si ×2 at 0.4840 0.0442 0.4313; neighbours 4 N at 1.71–1.80 Å
Si ×2 at 0.9583 0.8775 0.3988; neighbours 4 N at 1.70–1.76 Å
Si ×2 at 0.9439 0.6408 0.6188; neighbours 4 N at 1.68–1.76 Å
N ×2 at 0.3212 0.4727 0.3986; neighbours 2 Si at 1.70–1.73 Å, 2 In at 2.18–2.49 Å
N ×2 at 0.4189 0.0457 0.5982; neighbours 2 Si at 1.71–1.73 Å, 1 In at 2.15 Å
N ×2 at 0.3134 0.3261 0.6408; neighbours 2 Si at 1.74–1.77 Å, 2 In at 2.28 Å
N ×2 at 0.3436 0.1894 0.3475; neighbours 2 Si at 1.72–1.74 Å, 2 In at 2.17–2.22 Å
N ×2 at 0.8115 0.3622 0.2816; neighbours 2 Si at 1.72–1.76 Å, 2 In at 2.24–2.29 Å
N ×2 at 0.8022 0.2174 0.7700; neighbours 2 Si at 1.73 Å, 1 In at 2.12 Å
N ×2 at 0.8023 0.4836 0.5604; neighbours 2 Si at 1.72 Å, 2 In at 2.38–2.51 Å
N ×2 at 0.8311 0.0485 0.3954; neighbours 2 Si at 1.73 Å, 2 In at 2.44–2.46 Å
N ×2 at 0.3053 0.8982 0.3541; neighbours 3 Si at 1.76–1.80 Å, 1 In at 2.48 Å
N ×2 at 0.2993 0.6148 0.6404; neighbours 3 Si at 1.72–1.75 Å, 1 In at 2.80 Å
N ×2 at 0.9035 0.1986 0.0492; neighbours 2 Si at 1.68 Å, 1 In at 2.11 Å
Volume 230.2 Å³ per formula unit, formation energy -1372 kJ/mol

---

InSiN2
Space group Pbca (No. 61), 64 atoms in the conventional cell
Cell: a = 5.463 Å, b = 10.125 Å, c = 13.735 Å
In ×8 at 0.2644 0.0009 0.4236; neighbours 4 N at 2.16–2.64 Å, 1 In at 2.79 Å
In ×8 at 0.3812 0.2291 0.3200; neighbours 5 N at 2.24–2.94 Å, 1 In at 2.79 Å
Si ×8 at 0.2963 0.9937 0.1868; neighbours 4 N at 1.72–1.78 Å
Si ×8 at 0.3307 0.2651 0.0599; neighbours 4 N at 1.73–1.79 Å
N ×8 at 0.9314 0.4356 0.2366; neighbours 2 Si at 1.73 Å, 2 In at 2.25–2.53 Å
N ×8 at 0.1445 0.3015 0.4663; neighbours 2 Si at 1.77–1.79 Å, 2 In at 2.16–2.50 Å
N ×8 at 0.1939 0.4174 0.0751; neighbours 2 Si at 1.72 Å, 3 In at 2.27–2.94 Å
N ×8 at 0.2955 0.1671 0.1669; neighbours 2 Si at 1.78 Å, 2 In at 2.24–2.36 Å
Volume 47.5 Å³ per formula unit, formation energy -192 kJ/mol

---

InSi7N10
Space group Pc (No. 7), 36 atoms in the conventional cell
Cell: a = 6.725 Å, b = 6.787 Å, c = 9.638 Å, β = 105.20 °
In ×2 at 0.9780 0.4890 0.6838; neighbours 4 N at 2.30–2.62 Å
Si ×2 at 0.5405 0.4792 0.8249; neighbours 4 N at 1.68–1.81 Å, 1 Si at 2.53 Å
Si ×2 at 0.3532 0.5225 0.0192; neighbours 4 N at 1.68–1.77 Å, 1 Si at 2.53 Å
Si ×2 at 0.1088 0.9012 0.0744; neighbours 4 N at 1.71–1.74 Å
Si ×2 at 0.6625 0.8647 0.9922; neighbours 4 N at 1.70–1.73 Å
Si ×2 at 0.8474 0.1166 0.8076; neighbours 4 N at 1.70–1.78 Å
Si ×2 at 0.2981 0.1181 0.8827; neighbours 4 N at 1.70–1.72 Å
Si ×2 at 0.4847 0.8685 0.6868; neighbours 4 N at 1.71 Å
N ×2 at 0.7459 0.3444 0.8136; neighbours 2 Si at 1.68 Å, 1 In at 2.45 Å
N ×2 at 0.5591 0.6351 0.9716; neighbours 3 Si at 1.70–1.75 Å
N ×2 at 0.3168 0.3699 0.8653; neighbours 3 Si at 1.72–1.81 Å, 1 In at 2.61 Å
N ×2 at 0.1540 0.6610 0.0376; neighbours 2 Si at 1.68–1.71 Å, 1 In at 2.30 Å
N ×2 at 0.2891 0.0051 0.7233; neighbours 3 Si at 1.70–1.74 Å
N ×2 at 0.4453 0.6195 0.6715; neighbours 3 Si at 1.71–1.73 Å
N ×2 at 0.8845 0.8832 0.1317; neighbours 3 Si at 1.73–1.78 Å, 1 In at 2.62 Å
N ×2 at 0.0776 0.0708 0.9349; neighbours 3 Si at 1.72–1.74 Å
N ×2 at 0.6995 0.9168 0.8251; neighbours 3 Si at 1.72 Å
N ×2 at 0.4976 0.0403 0.0229; neighbours 3 Si at 1.71 Å
Volume 212.3 Å³ per formula unit, formation energy -1693 kJ/mol

---

Sr2InN2
Space group Cmce (No. 64), 40 atoms in the conventional cell
Cell: a = 5.319 Å, b = 11.924 Å, c = 12.713 Å
Sr ×8 at 0.5000 0.9618 0.8577; neighbours 5 N at 2.58–2.80 Å
Sr ×8 at 0.5000 0.6407 0.9504; neighbours 5 N at 2.59–2.75 Å
In ×8 at 0.5000 0.7623 0.6786; neighbours 2 N at 2.09–2.13 Å
N ×8 at 0.5000 0.9366 0.6409; neighbours 1 In at 2.13 Å, 5 Sr at 2.59–2.77 Å
N ×8 at 0.5000 0.6540 0.5490; neighbours 1 In at 2.09 Å, 5 Sr at 2.58–2.80 Å
Volume 100.8 Å³ per formula unit, formation energy -235 kJ/mol

---

## Crystal structure

Sr3In2N4
Space group Pnna (No. 52), 36 atoms in the conventional cell
Cell: a = 6.188 Å, b = 10.936 Å, c = 9.609 Å
Sr ×8; neighbours 6 N at 2.52–3.40 Å
Sr ×4; neighbours 6 N at 2.75–2.90 Å
In ×4; neighbours 4 N at 2.16–2.19 Å, 2 In at 2.81 Å
In ×4; neighbours 4 N at 2.18–2.28 Å, 2 In at 2.81 Å
N ×8; neighbours 2 In at 2.16–2.28 Å, 5 Sr at 2.54–3.40 Å
N ×8; neighbours 2 In at 2.18 Å, 4 Sr at 2.52–2.90 Å
Volume 162.6 Å³ per formula unit, formation energy -380 kJ/mol